# C4NCl2 polymorphs (calculated, ±5 kJ/mol)

1) P2_1/c, 115.8 Å³ per formula unit, energy above the lowest 0.0 kJ/mol
   C: 1 to 3 C at 1.39–1.43 Å, 0 to 1 Cl at 1.70 Å, 0 to 1 N at 1.16 Å
   N: 1 C at 1.16 Å
   Cl: 1 C at 1.70 Å

2) P2_1/c, 116.1 Å³ per formula unit, energy above the lowest 0.3 kJ/mol
   C: 1 to 3 C at 1.39–1.43 Å, 0 to 1 Cl at 1.71 Å, 0 to 1 N at 1.16 Å
   N: 1 C at 1.16 Å
   Cl: 1 C at 1.71 Å

3) P2_1/c, 118.3 Å³ per formula unit, energy above the lowest 2.9 kJ/mol
   C: 1 to 3 C at 1.39–1.43 Å, 0 to 1 Cl at 1.70 Å, 0 to 1 N at 1.16 Å
   N: 1 C at 1.16 Å
   Cl: 1 C at 1.70 Å


# C4O3 polymorphs (±7 meV/atom)

A) R3, 84.7 Å³ per formula unit, energy above the lowest 0 meV/atom; a = 14.264 Å, c = 17.296 Å
   C: 1 to 3 C at 1.38–1.48 Å, 0 to 2 O at 1.19–1.39 Å
   O: 1 to 2 C at 1.19–1.39 Å
B) P1, 84.6 Å³ per formula unit, energy above the lowest 0 meV/atom; a = 10.021 Å, b = 10.061 Å, c = 10.072 Å, α = 90.4 °, β = 90.3 °, γ = 90.4 °
   C: 1 to 3 C at 1.38–1.48 Å, 0 to 2 O at 1.19–1.39 Å
   O: 1 to 2 C at 1.19–1.39 Å